Crystal structure (computed, ±0.03 eV per atom)

KCuPO4
Space group P2_1 (No. 4), 28 atoms in the conventional cell
Cell: a = 4.920 Å, b = 9.650 Å, c = 8.213 Å, β = 92.73 °
K ×2 at 0.7351 0.2260 0.7589; neighbours 7 O at 2.64–3.27 Å
K ×2 at 0.7223 0.3740 0.2660; neighbours 8 O at 2.65–3.08 Å
Cu ×2 at 0.2664 0.0944 0.0814; neighbours 4 O at 1.90–1.94 Å
Cu ×2 at 0.8473 0.9965 0.4085; neighbours 5 O at 1.91–2.17 Å
P ×2 at 0.2527 0.4131 0.9565; neighbours 4 O at 1.52–1.54 Å
P ×2 at 0.2375 0.1840 0.4398; neighbours 4 O at 1.51–1.59 Å
O ×2 at 0.9454 0.4323 0.9777; neighbours 1 P at 1.54 Å, 1 Cu at 1.93 Å, 2 K at 2.72–2.84 Å
O ×2 at 0.3100 0.3974 0.7747; neighbours 1 P at 1.54 Å, 1 Cu at 1.91 Å, 2 K at 2.67–3.27 Å
O ×2 at 0.3528 0.2831 0.0459; neighbours 1 P at 1.52 Å, 1 Cu at 1.90 Å, 2 K at 2.65–3.13 Å
O ×2 at 0.5868 0.0368 0.9693; neighbours 1 P at 1.54 Å, 1 Cu at 1.94 Å, 2 K at 2.64–2.87 Å
O ×2 at 0.1894 0.3402 0.4443; neighbours 1 P at 1.53 Å, 1 Cu at 1.95 Å, 2 K at 2.69–3.08 Å
O ×2 at 0.5382 0.1525 0.4419; neighbours 1 P at 1.51 Å, 1 Cu at 2.17 Å, 2 K at 2.76–2.82 Å
O ×2 at 0.0812 0.1264 0.2801; neighbours 1 P at 1.59 Å, 2 Cu at 1.93–2.03 Å, 1 K at 2.97 Å
O ×2 at 0.0887 0.1017 0.5701; neighbours 1 P at 1.55 Å, 1 Cu at 2.01 Å, 2 K at 2.67–2.72 Å
Volume 97.4 Å³ per formula unit, formation energy -14.85 eV per formula unit

* * *

K2CuP2O7 polymorphs (±8 kJ/mol)

A) P-42_1m, 175.1 Å³ per formula unit, energy above the lowest 0.0 kJ/mol; a = 8.042 Å, c = 5.414 Å
   K: 8 O at 2.66–2.96 Å
   Cu: 4 O at 1.93 Å
   P: 4 O at 1.49–1.62 Å
   O: 1 to 2 P at 1.49–1.62 Å, 2 to 3 K at 2.66–2.96 Å, 0 to 1 Cu at 1.93 Å

B) Pnma, 174.9 Å³ per formula unit, energy above the lowest 1.9 kJ/mol; a = 14.135 Å, b = 5.262 Å, c = 9.407 Å
   K: 9 O at 2.56–3.06 Å
   Cu: 5 O at 1.94–2.40 Å
   P: 4 O at 1.48–1.63 Å
   O: 1 to 2 P at 1.48–1.63 Å, 0 to 1 Cu at 1.94–2.40 Å, 0 to 3 K at 2.56–3.06 Å

* * *

KCuN polymorphs (±1.9 kJ/mol)

A) P-6m2, 46.1 Å³ per formula unit, relative energy 37.8 kJ/mol; a = 3.349 Å, c = 4.750 Å
   K (0.000, 0.000, 0.500): 6 N at 3.06 Å
   Cu (0.667, 0.333, 0.000): 3 N at 1.93 Å
   N (0.333, 0.667, 0.000): 3 Cu at 1.93 Å, 6 K at 3.06 Å

B) Pnma, 56.3 Å³ per formula unit, relative energy 9.3 kJ/mol; a = 10.515 Å, b = 3.600 Å, c = 5.945 Å
   K (0.155, 0.750, 0.592): 4 N at 2.81–3.28 Å
   Cu (0.065, 0.750, 0.101): 3 N at 1.83–2.13 Å
   N (0.420, 0.750, 0.649): 3 Cu at 1.83–2.13 Å, 4 K at 2.81–3.28 Å

C) P4/mmm, 60.0 Å³ per formula unit, relative energy 0.0 kJ/mol; a = 4.142 Å, c = 3.496 Å
   K (0.000, 0.000, 0.000): 4 N at 2.93 Å
   Cu (0.500, 0.500, 0.500): 2 N at 1.75 Å
   N (0.500, 0.500, 0.000): 2 Cu at 1.75 Å, 4 K at 2.93 Å

* * *

Crystal structures (±3 kJ/mol per atom)

K3MgCu2F9
Space group P4/mmm (No. 123), 15 atoms in the conventional cell
Cell: a = 3.902 Å, c = 12.545 Å
K ×2 at 0.5000 0.5000 0.8393
K ×1 at 0.5000 0.5000 0.5000
Mg ×1 at 0.0000 0.0000 0.0000
Cu ×2 at 0.0000 0.0000 0.3298
F ×2 at 0.0000 0.5000 0.0000
F ×4 at 0.0000 0.5000 0.3298
F ×2 at 0.0000 0.0000 0.8414
F ×1 at 0.0000 0.0000 0.5000
Volume 191.1 Å³ per formula unit, formation energy -4032 kJ/mol

K4MgCu3F12
Space group Im-3 (No. 204), 40 atoms in the conventional cell
Cell: a = 8.024 Å
K ×8 at 0.2500 0.2500 0.2500
Mg ×2 at 0.0000 0.0000 0.0000
Cu ×6 at 0.5000 0.5000 0.0000
F ×12 at 0.0000 0.7676 0.5000
F ×12 at 0.5000 0.5000 0.7479
Volume 258.3 Å³ per formula unit, formation energy -5206 kJ/mol

K4MgCu3F12
Space group Amm2 (No. 38), 40 atoms in the conventional cell
Cell: a = 3.932 Å, b = 7.975 Å, c = 16.410 Å
K ×4 at 0.0000 0.2610 0.8732
K ×4 at 0.0000 0.7478 0.6266
Mg ×2 at 0.5000 0.0000 0.9961
Cu ×2 at 0.5000 0.5000 0.7472
Cu ×2 at 0.5000 0.0000 0.5027
Cu ×2 at 0.5000 0.0000 0.7543
F ×4 at 0.5000 0.2435 0.5000
F ×4 at 0.5000 0.2653 0.7492
F ×2 at 0.5000 0.5000 0.8766
F ×2 at 0.5000 0.0000 0.6382
F ×2 at 0.5000 0.0000 0.8726
F ×2 at 0.5000 0.5000 0.6137
F ×2 at 0.0000 0.0000 0.5076
F ×2 at 0.0000 0.0000 0.7558
F ×2 at 0.0000 0.0000 0.9914
F ×2 at 0.0000 0.5000 0.7454
Volume 257.3 Å³ per formula unit, formation energy -5186 kJ/mol

KCu3P3O8F6
Space group C2/c (No. 15), 84 atoms in the conventional cell
Cell: a = 18.913 Å, b = 7.581 Å, c = 7.690 Å, β = 102.49 °
K ×4 at 0.0000 0.6732 0.7500
Cu ×8 at 0.6634 0.5294 0.3140
Cu ×4 at 0.7500 0.2500 0.5000
P ×4 at 0.5000 0.3730 0.2500
P ×8 at 0.8274 0.6708 0.4098
O ×8 at 0.5607 0.4730 0.2070
O ×8 at 0.7666 0.5540 0.4355
O ×8 at 0.8678 0.7644 0.5735
O ×8 at 0.8068 0.7891 0.2472
F ×8 at 0.8869 0.5435 0.3657
F ×8 at 0.6706 0.6495 0.0704
F ×8 at 0.9728 0.7379 0.0997
Volume 269.1 Å³ per formula unit, formation energy -4576 kJ/mol

K2ZnCu3P3O12F
Space group P2_1/m (No. 11), 44 atoms in the conventional cell
Cell: a = 4.867 Å, b = 14.311 Å, c = 7.833 Å, β = 90.06 °
K ×2 at 0.4494 0.2500 0.6415
K ×2 at 0.5000 0.5000 0.0000
Zn ×2 at 0.0320 0.7500 0.0443
Cu ×4 at 0.0603 0.6384 0.6440
Cu ×2 at 0.5000 0.0000 0.5000
P ×4 at 0.9974 0.0664 0.7076
P ×2 at 0.5278 0.7500 0.8157
O ×4 at 0.5634 0.3381 0.2798
O ×4 at 0.0546 0.5300 0.7840
O ×2 at 0.4221 0.7500 0.0002
O ×4 at 0.9144 0.8601 0.1648
O ×4 at 0.8295 0.5784 0.4604
O ×4 at 0.3075 0.9226 0.3396
O ×2 at 0.1521 0.2500 0.1789
F ×2 at 0.0560 0.7500 0.5064
Volume 272.8 Å³ per formula unit, formation energy -4546 kJ/mol

K2CuSbF6
Space group Fm-3m (No. 225), 40 atoms in the conventional cell
Cell: a = 8.712 Å
K ×8 at 0.7500 0.7500 0.7500
Cu ×4 at 0.5000 0.5000 0.5000
Sb ×4 at 0.5000 0.0000 0.5000
F ×24 at 0.7484 0.5000 0.0000
Volume 165.3 Å³ per formula unit, formation energy -2241 kJ/mol
Same arrangement of atoms: Sr2CoTaO6, Rb2ScAuBr6, Eu2ZrNbO6, Eu2LuTaO6

* * *

Crystal structures (±0.05 eV/atom)

KMg6Cu
Space group Amm2 (No. 38), 16 atoms in the conventional cell
Cell: a = 4.827 Å, b = 6.264 Å, c = 13.364 Å
K ×2 at 0.0000 0.5000 0.2065
Mg ×4 at 0.5000 0.7506 0.0528
Mg ×2 at 0.5000 0.0000 0.3115
Mg ×4 at 0.0000 0.2523 0.4229
Mg ×2 at 0.0000 0.0000 0.1400
Cu ×2 at 0.5000 0.5000 0.3922
Volume 202.1 Å³ per formula unit, formation energy 0.205 eV/atom

NbNi9Al2
Space group P4/mmm (No. 123), 12 atoms in the conventional cell
Cell: a = 3.598 Å, c = 10.630 Å
Nb ×1 at 0.5000 0.5000 0.0000
Al ×2 at 0.5000 0.5000 0.3393
Ni ×1 at 0.0000 0.0000 0.0000
Ni ×2 at 0.0000 0.0000 0.3359
Ni ×4 at 0.0000 0.5000 0.1711
Ni ×2 at 0.0000 0.5000 0.5000
Volume 137.6 Å³ per formula unit, formation energy -0.408 eV/atom
Same arrangement of atoms: FeNi9Ga2, VNi9Al2

Cs3PrF6
Space group Fm-3m (No. 225), 40 atoms in the conventional cell
Cell: a = 10.068 Å
Cs ×8 at 0.2500 0.7500 0.7500
Cs ×4 at 0.0000 0.5000 0.0000
Pr ×4 at 0.5000 0.5000 0.0000
F ×24 at 0.2244 0.0000 0.0000
Volume 255.1 Å³ per formula unit, formation energy -3.437 eV/atom
Same arrangement of atoms: Rb3GdCl6, Rb3AuCl6, K3FeF6, K3ScCl6

TiRh2Al
Space group Fm-3m (No. 225), 16 atoms in the conventional cell
Cell: a = 6.058 Å
Ti ×4 at 0.5000 0.5000 0.5000
Al ×4 at 0.5000 0.0000 0.5000
Rh ×8 at 0.7500 0.2500 0.2500
Volume 55.6 Å³ per formula unit, formation energy -1.005 eV/atom
Same arrangement of atoms: MnPd2Ge, BaSr2Eu, LiNbRh2, Sc2OsNi

CsDyCdTe3
Space group Cmcm (No. 63), 24 atoms in the conventional cell
Cell: a = 4.468 Å, b = 16.632 Å, c = 11.685 Å
Cs ×4 at 0.5000 0.2490 0.2500
Dy ×4 at 0.5000 0.5000 0.5000
Cd ×4 at 0.0000 0.4597 0.2500
Te ×8 at 0.5000 0.1248 0.5450
Te ×4 at 0.0000 0.0651 0.2500
Volume 217.1 Å³ per formula unit, formation energy -1.298 eV/atom

Ba2PrTaO6
Space group Fm-3m (No. 225), 40 atoms in the conventional cell
Cell: a = 8.585 Å
Ba ×8 at 0.7500 0.7500 0.2500
Pr ×4 at 0.0000 0.5000 0.0000
Ta ×4 at 0.0000 0.5000 0.5000
O ×24 at 0.7314 0.5000 0.0000
Volume 158.2 Å³ per formula unit, formation energy -3.424 eV/atom
Same arrangement of atoms: K2HgScBr6, Rb2NaScF6, Ca2DySbO6, Cs2HgInI6